# Relaxed crystal structures (calculated, machine-learned potential, ±0.7 kcal/mol per atom)

### Hg4ZrP2Cl6
Space group Pbca (No. 61), 104 atoms in the conventional cell
Cell: a = 12.891 Å, b = 13.267 Å, c = 16.176 Å
Zr ×8 at 0.3026 0.0114 0.8866; neighbours 6 Cl at 2.45–2.49 Å
Hg ×8 at 0.7285 0.2354 0.8722; neighbours 2 P at 2.38 Å, 1 Cl at 3.16 Å
Hg ×8 at 0.4772 0.2949 0.9953; neighbours 2 P at 2.39 Å, 2 Cl at 3.00–3.16 Å
Hg ×8 at 0.4779 0.2451 0.7458; neighbours 2 P at 2.38 Å, 1 Cl at 3.16 Å
Hg ×8 at 0.5902 0.4909 0.8546; neighbours 2 P at 2.40 Å, 4 Cl at 3.07–3.23 Å
P ×8 at 0.9002 0.1701 0.8729; neighbours 4 Hg at 2.38–2.40 Å
P ×8 at 0.5623 0.3123 0.8645; neighbours 4 Hg at 2.38–2.40 Å
Cl ×8 at 0.3602 0.1002 0.0118; neighbours 1 Zr at 2.46 Å, 1 Hg at 3.00 Å
Cl ×8 at 0.1253 0.0126 0.9479; neighbours 1 Zr at 2.49 Å, 2 Hg at 3.17–3.23 Å
Cl ×8 at 0.2634 0.1733 0.8203; neighbours 1 Zr at 2.45 Å, 1 Hg at 3.16 Å
Cl ×8 at 0.2281 0.9277 0.7636; neighbours 1 Zr at 2.47 Å, 1 Hg at 3.14 Å
Cl ×8 at 0.3381 0.8489 0.9532; neighbours 1 Zr at 2.45 Å, 2 Hg at 3.16 Å
Cl ×8 at 0.4775 0.0142 0.8261; neighbours 1 Zr at 2.46 Å, 1 Hg at 3.07 Å
Volume 345.8 Å³ per formula unit, formation energy -319 kcal/mol

---

### Rb2Hg2PdCl8
Space group C2/m (No. 12), 26 atoms in the conventional cell
Cell: a = 11.350 Å, b = 6.706 Å, c = 9.715 Å, β = 109.37 °
Rb ×4 at 0.1026 0.5000 0.3296; neighbours 10 Cl at 3.31–3.59 Å
Hg ×4 at 0.6339 0.5000 0.8980; neighbours 5 Cl at 2.31–3.11 Å
Pd ×2 at 0.5000 0.5000 0.5000; neighbours 4 Cl at 2.30 Å
Cl ×4 at 0.4176 0.5000 0.8071; neighbours 2 Hg at 2.32–3.11 Å, 2 Rb at 3.59 Å
Cl ×8 at 0.1343 0.7597 0.6347; neighbours 1 Pd at 2.30 Å, 1 Hg at 3.02 Å, 3 Rb at 3.31–3.35 Å
Cl ×4 at 0.8491 0.5000 0.0026; neighbours 1 Hg at 2.31 Å, 2 Rb at 3.45–3.51 Å
Volume 348.8 Å³ per formula unit, formation energy -379 kcal/mol

---

### RbHg5Cl11
Space group C2/m (No. 12), 34 atoms in the conventional cell
Cell: a = 11.613 Å, b = 13.952 Å, c = 6.459 Å, β = 118.62 °
Rb ×2 at 0.0000 0.0000 0.5000; neighbours 12 Cl at 3.23–4.07 Å
Hg ×8 at 0.3155 0.6693 0.8141; neighbours 6 Cl at 2.31–3.22 Å
Hg ×2 at 0.0000 0.5000 0.5000; neighbours 6 Cl at 2.30–3.19 Å
Cl ×4 at 0.8502 0.5000 0.1057; neighbours 1 Hg at 2.30 Å, 1 Rb at 4.07 Å
Cl ×8 at 0.0773 0.7787 0.7979; neighbours 3 Hg at 2.32–3.18 Å, 1 Rb at 3.52 Å
Cl ×2 at 0.0000 0.0000 0.0000; neighbours 4 Hg at 3.02 Å, 2 Rb at 3.23 Å
Cl ×8 at 0.7925 0.3763 0.5768; neighbours 3 Hg at 2.31–3.22 Å, 1 Rb at 3.63 Å
Volume 459.3 Å³ per formula unit, formation energy -386 kcal/mol

---

### Rb2TlHgCl6
Space group Fm-3m (No. 225), 40 atoms in the conventional cell
Cell: a = 10.592 Å
Rb ×8 at 0.7500 0.2500 0.7500; neighbours 12 Cl at 3.74 Å
Tl ×4 at 0.5000 0.5000 0.5000; neighbours 6 Cl at 2.68 Å
Hg ×4 at 0.0000 0.5000 0.5000; neighbours 6 Cl at 2.61 Å
Cl ×24 at 0.7533 0.5000 0.5000; neighbours 1 Hg at 2.61 Å, 1 Tl at 2.68 Å, 4 Rb at 3.74 Å
Volume 297.1 Å³ per formula unit, formation energy -317 kcal/mol
Same arrangement of atoms: Cs2LiLaCl6, Eu2HfVO6, Ca2NiTbO6, Cs2HgSbI6